Relaxed crystal structures (calculated, machine-learned potential, ±5 kJ/mol per atom)

MgScGa
Space group F-43m (No. 216), 12 atoms in the conventional cell
Cell: a = 6.452 Å
Mg ×4; neighbours 4 Ga at 2.79 Å, 6 Sc at 3.23 Å
Sc ×4; neighbours 4 Ga at 2.79 Å, 6 Mg at 3.23 Å
Ga ×4; neighbours 4 Sc at 2.79 Å, 4 Mg at 2.79 Å
Volume 67.2 Å³ per formula unit, formation energy -86 kJ/mol

Mg14GaSi
Space group P-6m2 (No. 187), 16 atoms in the conventional cell
Cell: a = 6.235 Å, c = 10.119 Å
Mg ×3; neighbours 10 Mg at 3.09–3.14 Å, 2 Si at 3.12 Å
Mg ×3; neighbours 10 Mg at 3.10–3.14 Å, 2 Ga at 3.12 Å
Mg ×6; neighbours 1 Si at 3.06 Å, 10 Mg at 3.07–3.16 Å, 1 Ga at 3.12 Å
Mg ×2; neighbours 12 Mg at 3.10–3.12 Å
Ga ×1; neighbours 12 Mg at 3.12 Å
Si ×1; neighbours 12 Mg at 3.06–3.12 Å
Volume 340.7 Å³ per formula unit, formation energy 18 kJ/mol

Mg14GaSn
Space group Amm2 (No. 38), 32 atoms in the conventional cell
Cell: a = 10.183 Å, b = 6.433 Å, c = 10.848 Å
Mg ×2; neighbours 12 Mg at 3.13–3.22 Å
Mg ×2; neighbours 12 Mg at 3.14–3.22 Å
Mg ×4; neighbours 8 Mg at 3.09–3.22 Å, 2 Ga at 3.10–3.20 Å, 2 Sn at 3.12–3.18 Å
Mg ×4; neighbours 12 Mg at 3.13–3.23 Å
Mg ×8; neighbours 1 Ga at 3.08 Å, 10 Mg at 3.09–3.27 Å, 1 Sn at 3.10 Å
Mg ×4; neighbours 1 Sn at 3.13 Å, 11 Mg at 3.13–3.22 Å
Mg ×4; neighbours 1 Ga at 3.08 Å, 11 Mg at 3.11–3.22 Å
Ga ×2; neighbours 10 Mg at 3.08–3.20 Å, 2 Sn at 3.22 Å
Sn ×2; neighbours 10 Mg at 3.10–3.18 Å, 2 Ga at 3.22 Å
Volume 355.3 Å³ per formula unit, formation energy -46 kJ/mol